# Crystal structures (calculated, ±0.05 eV per atom)

MgEuTl2
Space group Fm-3m (No. 225), 16 atoms in the conventional cell
Cell: a = 7.503 Å
Eu ×4 at 0.0000 0.0000 0.0000; neighbours 8 Tl at 3.25 Å, 6 Mg at 3.75 Å
Mg ×4 at 0.0000 0.5000 0.0000; neighbours 8 Tl at 3.25 Å, 6 Eu at 3.75 Å
Tl ×8 at 0.7500 0.2500 0.2500; neighbours 4 Mg at 3.25 Å, 4 Eu at 3.25 Å
Volume 105.6 Å³ per formula unit, formation energy -1.59 eV per formula unit

MgEuTl
Space group Pnma (No. 62), 12 atoms in the conventional cell
Cell: a = 8.017 Å, b = 4.888 Å, c = 8.669 Å
Eu ×4 at 0.0094 0.2500 0.6881; neighbours 6 Tl at 3.39–4.08 Å, 6 Mg at 3.49–3.77 Å, 6 Eu at 4.08–4.89 Å
Mg ×4 at 0.1568 0.2500 0.0672; neighbours 4 Tl at 2.93–3.02 Å, 6 Eu at 3.49–3.77 Å
Tl ×4 at 0.2835 0.2500 0.3902; neighbours 4 Mg at 2.93–3.02 Å, 6 Eu at 3.39–4.08 Å
Volume 84.9 Å³ per formula unit, formation energy -1.30 eV per formula unit